Lowest-energy products of mixtures of solids, 0 K (calculated, machine-learned potential)

InBr3 + ThBr4: no products of lower energy found
Sb2O3 + Np2O5 = 2 NpO2 + 2 SbO2   −161 ± 19 kJ/mol
Fe2O3 + 2 Dy = 2 Fe + Dy2O3   −1041 ± 13 kJ/mol